NaPO4 polymorphs (computed, from a machine-learned potential, ±0.9 kcal/mol)

1) P1, 79.1 Å³ per formula unit, relative energy 0.0 kcal/mol
   Na: 6 to 7 O at 2.30–3.02 Å
   P: 4 O at 1.47–1.63 Å
   O: 0 to 2 P at 1.47–1.63 Å, 0 to 3 Na at 2.30–3.02 Å, 0 to 1 O at 1.20 Å
2) P2_1/c, 100.2 Å³ per formula unit, relative energy 3.9 kcal/mol
   Na: 5 O at 2.24–2.99 Å
   P: 4 O at 1.48–1.60 Å
   O: 0 to 2 P at 1.48–1.60 Å, 0 to 2 Na at 2.24–2.99 Å, 0 to 1 O at 1.20 Å
3) Cmce, 84.3 Å³ per formula unit, relative energy 63.5 kcal/mol
   Na: 6 to 7 O at 2.28–2.92 Å
   P: 4 O at 1.48–1.62 Å
   O: 0 to 2 P at 1.48–1.62 Å, 0 to 2 Na at 2.28–2.92 Å


NaPb2IO6 polymorphs (±1.5 kcal/mol)

a) P2_1/c, 138.7 Å³ per formula unit, relative energy 0.0 kcal/mol; a = 6.013 Å, b = 5.644 Å, c = 10.064 Å, β = 125.7 °
   Na (0.000, 0.500, 0.500): 6 O at 2.30–2.37 Å
   Pb (0.267, 0.982, 0.759): 7 O at 2.45–3.07 Å
   I (0.500, 0.500, 0.000): 6 O at 1.87 Å
   O (0.207, 0.539, 0.780): 1 I at 1.87 Å, 1 Na at 2.33 Å, 2 Pb at 2.55–2.66 Å
   O (0.332, 0.263, 0.522): 1 I at 1.88 Å, 1 Na at 2.30 Å, 3 Pb at 2.45–3.07 Å
   O (0.328, 0.793, 0.561): 1 I at 1.88 Å, 1 Na at 2.37 Å, 2 Pb at 2.47–2.67 Å
b) Fm-3m, 133.0 Å³ per formula unit, relative energy 8.8 kcal/mol; a = 8.103 Å
   Na (0.000, 0.500, 0.000): 6 O at 2.19 Å
   Pb (0.750, 0.250, 0.250): 12 O at 2.87 Å
   I (0.000, 0.000, 0.000): 6 O at 1.86 Å
   O (0.000, 0.500, 0.270): 1 I at 1.86 Å, 1 Na at 2.19 Å, 4 Pb at 2.87 Å


NaPd2Bi polymorphs (±7 meV/atom)

1) Cm, 73.4 Å³ per formula unit, energy above the lowest 21 meV/atom
   Na: 8 Pd at 2.81–3.78 Å, 4 Bi at 3.11–3.15 Å, 2 Na at 3.40 Å
   Bi: 7 Pd at 2.78–2.92 Å, 4 Na at 3.11–3.15 Å, 2 Bi at 3.40 Å
   Pd: 3 Bi at 2.78–2.92 Å, 4 Na at 2.87 Å, 6 Pd at 2.87–3.42 Å
   Pd: 4 Na at 2.81–3.78 Å, 4 Bi at 2.85–2.91 Å, 6 Pd at 2.87–3.42 Å

2) Fm-3m, 71.6 Å³ per formula unit, energy above the lowest 0 meV/atom
   Na: 8 Pd at 2.85 Å, 6 Bi at 3.30 Å
   Bi: 8 Pd at 2.85 Å, 6 Na at 3.30 Å
   Pd: 4 Bi at 2.85 Å, 4 Na at 2.85 Å, 6 Pd at 3.30 Å